Crystal structures (computed, ±0.7 kcal/mol per atom)

### Mg14ZnMnO16
Space group Pmmm (No. 47), 32 atoms in the conventional cell
Cell: a = 4.209 Å, b = 8.413 Å, c = 8.423 Å
Mg ×1 at 0.0000 0.5000 0.5000; neighbours 6 O at 2.05–2.11 Å
Mg ×1 at 0.0000 0.0000 0.5000; neighbours 6 O at 2.07–2.10 Å
Mg ×2 at 0.5000 0.2476 0.0000; neighbours 6 O at 2.08–2.12 Å
Mg ×2 at 0.5000 0.2497 0.5000; neighbours 6 O at 2.10 Å
Mg ×2 at 0.5000 0.5000 0.7477; neighbours 6 O at 2.09–2.13 Å
Mg ×2 at 0.5000 0.0000 0.7496; neighbours 6 O at 2.10 Å
Mg ×4 at 0.0000 0.2487 0.7486; neighbours 6 O at 2.09–2.12 Å
Mn ×1 at 0.0000 0.5000 0.0000; neighbours 6 O at 2.10–2.16 Å
Zn ×1 at 0.0000 0.0000 0.0000; neighbours 6 O at 2.07–2.14 Å
O ×2 at 0.0000 0.5000 0.7432; neighbours 5 Mg at 2.05–2.11 Å, 1 Mn at 2.16 Å
O ×2 at 0.0000 0.0000 0.7455; neighbours 5 Mg at 2.07–2.10 Å, 1 Zn at 2.14 Å
O ×4 at 0.5000 0.2501 0.7507; neighbours 6 Mg at 2.10 Å
O ×1 at 0.5000 0.5000 0.0000; neighbours 2 Mn at 2.10 Å, 4 Mg at 2.12 Å
O ×1 at 0.5000 0.0000 0.0000; neighbours 4 Mg at 2.08–2.11 Å, 2 Zn at 2.10 Å
O ×1 at 0.5000 0.5000 0.5000; neighbours 6 Mg at 2.09–2.11 Å
O ×1 at 0.5000 0.0000 0.5000; neighbours 6 Mg at 2.10 Å
O ×2 at 0.0000 0.2455 0.0000; neighbours 1 Zn at 2.07 Å, 4 Mg at 2.10 Å, 1 Mn at 2.14 Å
O ×2 at 0.0000 0.2494 0.5000; neighbours 6 Mg at 2.09 Å
Volume 298.3 Å³ per formula unit, formation energy -2188 kcal/mol

### MgZn2Mn4O8
Space group P1 (No. 1), 15 atoms in the conventional cell
Cell: a = 5.882 Å, b = 6.083 Å, c = 6.179 Å, α = 61.14 °, β = 62.78 °, γ = 61.58 °
Mg ×1 at 0.4121 0.3076 0.3702; neighbours 6 O at 2.02–2.23 Å
Mn ×1 at 0.7636 0.7347 0.8177; neighbours 4 O at 1.99–2.16 Å
Mn ×1 at 0.9071 0.3073 0.3678; neighbours 6 O at 1.90–2.34 Å
Mn ×1 at 0.4011 0.8178 0.3784; neighbours 6 O at 1.92–2.49 Å
Mn ×1 at 0.3880 0.3364 0.8693; neighbours 6 O at 2.09–2.31 Å
Zn ×1 at 0.9405 0.1813 0.8612; neighbours 4 O at 1.95–2.08 Å
Zn ×1 at 0.9529 0.7893 0.3098; neighbours 5 O at 1.94–2.32 Å
O ×1 at 0.6275 0.5641 0.1999; neighbours 3 Mn at 1.93–2.00 Å, 1 Mg at 2.06 Å
O ×1 at 0.6552 0.1167 0.5998; neighbours 3 Mn at 1.92–2.19 Å, 1 Mg at 2.02 Å
O ×1 at 0.1733 0.5994 0.5803; neighbours 3 Mn at 1.92–2.17 Å, 1 Zn at 2.12 Å, 1 Mg at 2.23 Å
O ×1 at 0.7019 0.5308 0.6632; neighbours 2 Zn at 2.05–2.32 Å, 4 Mn at 2.12–2.49 Å
O ×1 at 0.1277 0.0817 0.1045; neighbours 2 Zn at 1.96–2.05 Å, 3 Mn at 2.18–2.33 Å
O ×1 at 0.6327 0.0414 0.1621; neighbours 2 Mn at 1.96–2.31 Å, 2 Zn at 2.05–2.08 Å, 1 Mg at 2.11 Å
O ×1 at 0.1442 0.5119 0.1562; neighbours 2 Mn at 1.90–2.09 Å, 1 Zn at 1.94 Å, 1 Mg at 2.06 Å
O ×1 at 0.1723 0.0693 0.5595; neighbours 2 Mn at 1.93–1.95 Å, 1 Zn at 1.95 Å, 1 Mg at 2.06 Å
Volume 162.7 Å³ per formula unit, formation energy -706 kcal/mol

### MgZn2Mn4O8
Space group P1 (No. 1), 15 atoms in the conventional cell
Cell: a = 2.966 Å, b = 5.251 Å, c = 10.711 Å, α = 99.36 °, β = 91.31 °, γ = 103.86 °
Mg ×1 at 0.2112 0.6563 0.2599; neighbours 5 O at 1.99–2.11 Å
Mn ×1 at 0.9798 0.2393 0.9110; neighbours 6 O at 2.05–2.29 Å
Mn ×1 at 0.7501 0.7720 0.0412; neighbours 6 O at 1.93–2.65 Å
Mn ×1 at 0.4717 0.2241 0.6494; neighbours 6 O at 1.91–2.30 Å
Mn ×1 at 0.7252 0.7119 0.5207; neighbours 6 O at 2.08–2.31 Å
Zn ×1 at 0.0190 0.1904 0.3655; neighbours 4 O at 1.91–2.12 Å
Zn ×1 at 0.2102 0.7228 0.7762; neighbours 6 O at 2.09–2.18 Å
O ×1 at 0.1326 0.4692 0.5999; neighbours 4 Mn at 1.94–2.20 Å, 1 Zn at 2.10 Å
O ×1 at 0.6308 0.4588 0.3465; neighbours 2 Zn at 2.05 Å, 1 Mn at 2.08 Å, 2 Mg at 2.09–2.11 Å
O ×1 at 0.1439 0.5373 0.0667; neighbours 3 Mn at 1.93–2.05 Å, 1 Mg at 2.05 Å
O ×1 at 0.5851 0.4527 0.8179; neighbours 4 Mn at 1.97–2.65 Å, 2 Zn at 2.09–2.15 Å
O ×1 at 0.8002 0.9808 0.7176; neighbours 4 Mn at 2.00–2.31 Å, 2 Zn at 2.12–2.18 Å
O ×1 at 0.8118 0.8987 0.2288; neighbours 1 Zn at 1.91 Å, 2 Mg at 1.99 Å, 1 Mn at 2.00 Å
O ×1 at 0.3269 0.9520 0.9609; neighbours 4 Mn at 2.00–2.29 Å, 1 Zn at 2.12 Å
O ×1 at 0.3390 0.9963 0.4880; neighbours 3 Mn at 1.91–2.15 Å, 1 Zn at 2.12 Å
Volume 159.5 Å³ per formula unit, formation energy -707 kcal/mol

### MgZn2Mn4O8
Space group C2/m (No. 12), 30 atoms in the conventional cell
Cell: a = 10.097 Å, b = 6.032 Å, c = 6.642 Å, β = 126.98 °
Mg ×2 at 0.0000 0.5000 0.5000; neighbours 6 O at 2.07–2.11 Å
Mn ×4 at 0.6601 0.0000 0.9699; neighbours 4 O at 1.96–2.11 Å
Mn ×4 at 0.2500 0.2500 0.5000; neighbours 6 O at 1.91–2.28 Å
Zn ×2 at 0.0000 0.0000 0.5000; neighbours 6 O at 1.99–2.16 Å
Zn ×2 at 0.5000 0.5000 0.0000; neighbours 2 O at 1.97 Å
O ×8 at 0.0099 0.2557 0.2813; neighbours 2 Mn at 1.94–2.11 Å, 1 Mg at 2.11 Å, 1 Zn at 2.16 Å
O ×4 at 0.2436 0.0000 0.6717; neighbours 3 Mn at 1.91–1.96 Å, 1 Zn at 1.99 Å
O ×4 at 0.7443 0.5000 0.2374; neighbours 1 Zn at 1.97 Å, 1 Mg at 2.07 Å, 3 Mn at 2.10–2.28 Å
Volume 161.6 Å³ per formula unit, formation energy -690 kcal/mol

### MgZn2Mn4O8
Space group C2/m (No. 12), 30 atoms in the conventional cell
Cell: a = 10.248 Å, b = 6.037 Å, c = 6.347 Å, β = 124.77 °
Mg ×2 at 0.5000 0.0000 0.5000; neighbours 6 O at 2.05–2.12 Å
Mn ×2 at 0.0000 0.0000 0.5000; neighbours 6 O at 2.06–2.18 Å
Mn ×2 at 0.0000 0.0000 0.0000; neighbours 6 O at 2.17–2.27 Å
Mn ×4 at 0.7500 0.2500 0.5000; neighbours 6 O at 1.92–2.27 Å
Zn ×4 at 0.3558 0.0000 0.0397; neighbours 4 O at 1.88–2.08 Å
O ×8 at 0.5186 0.2426 0.2765; neighbours 3 Mn at 1.95–2.27 Å, 1 Zn at 2.08 Å, 1 Mg at 2.12 Å
O ×4 at 0.7429 0.5000 0.6804; neighbours 1 Zn at 1.88 Å, 3 Mn at 1.92–2.06 Å
O ×4 at 0.2417 0.5000 0.7598; neighbours 1 Zn at 2.02 Å, 1 Mg at 2.05 Å, 3 Mn at 2.17–2.27 Å
Volume 161.3 Å³ per formula unit, formation energy -699 kcal/mol

### MgZn2Mn4O8
Space group P1 (No. 1), 15 atoms in the conventional cell
Cell: a = 3.207 Å, b = 4.911 Å, c = 11.491 Å, α = 98.96 °, β = 92.25 °, γ = 92.97 °
Mg ×1 at 0.6899 0.3685 0.7758; neighbours 4 O at 1.91–1.97 Å
Mn ×1 at 0.8410 0.7408 0.0861; neighbours 5 O at 1.88–2.26 Å
Mn ×1 at 0.1844 0.2510 0.9703; neighbours 6 O at 1.89–2.35 Å
Mn ×1 at 0.0767 0.7473 0.3661; neighbours 4 O at 2.04–2.08 Å
Mn ×1 at 0.6321 0.2882 0.5073; neighbours 4 O at 2.01–2.08 Å
Zn ×1 at 0.1588 0.8367 0.6598; neighbours 4 O at 1.98–2.00 Å
Zn ×1 at 0.4679 0.2209 0.2215; neighbours 5 O at 1.99–2.31 Å
O ×1 at 0.5559 0.4917 0.3694; neighbours 1 Zn at 1.99 Å, 3 Mn at 2.01–2.04 Å
O ×1 at 0.6409 0.5966 0.6544; neighbours 1 Mg at 1.93 Å, 2 Zn at 1.98 Å, 1 Mn at 2.08 Å
O ×1 at 0.7962 0.5097 0.9392; neighbours 3 Mn at 1.88–2.35 Å, 1 Mg at 1.91 Å
O ×1 at 0.2576 0.4976 0.1225; neighbours 3 Mn at 1.91–2.26 Å, 1 Zn at 2.03 Å
O ×1 at 0.9491 0.9771 0.2352; neighbours 2 Mn at 1.92–2.06 Å, 2 Zn at 2.02 Å
O ×1 at 0.1780 0.1469 0.7933; neighbours 2 Mg at 1.96–1.97 Å, 1 Zn at 1.98 Å, 1 Mn at 2.02 Å
O ×1 at 0.5816 0.0305 0.0291; neighbours 3 Mn at 1.88–2.34 Å, 1 Zn at 2.31 Å
O ×1 at 0.1150 0.0339 0.5200; neighbours 1 Zn at 2.00 Å, 3 Mn at 2.05–2.08 Å
Volume 178.4 Å³ per formula unit, formation energy -704 kcal/mol

### MgZn2Mn2O12
Space group C2 (No. 5), 34 atoms in the conventional cell
Cell: a = 15.391 Å, b = 6.036 Å, c = 5.054 Å, β = 101.22 °
Mg ×2 at 0.5000 0.7468 0.5000; neighbours 6 O at 2.03–2.19 Å
Mn ×2 at 0.5000 0.4603 0.0000; neighbours 6 O at 1.83–1.96 Å
Mn ×2 at 0.5000 0.2369 0.5000; neighbours 6 O at 1.89–1.94 Å
Zn ×4 at 0.8966 0.5337 0.9920; neighbours 4 O at 1.83–2.31 Å
O ×4 at 0.5409 0.7598 0.1085; neighbours 1 O at 1.50 Å, 1 Mn at 1.96 Å, 1 Zn at 2.03 Å, 1 Mg at 2.19 Å
O ×4 at 0.5697 0.2619 0.2197; neighbours 2 Mn at 1.83–1.94 Å, 1 Zn at 1.88 Å
O ×4 at 0.7575 0.4347 0.7628; neighbours 1 O at 1.20 Å, 1 Zn at 2.31 Å
O ×4 at 0.9207 0.5067 0.3602; neighbours 1 Zn at 1.83 Å, 1 Mn at 1.89 Å, 1 Mg at 2.03 Å
O ×4 at 0.9386 0.9683 0.2837; neighbours 2 Mn at 1.86–1.91 Å, 1 Mg at 2.12 Å
O ×4 at 0.7699 0.9982 0.4641; neighbours 1 O at 1.20 Å
Volume 230.3 Å³ per formula unit, formation energy -475 kcal/mol

### MgZn2Mn3O8
Space group P1 (No. 1), 14 atoms in the conventional cell
Cell: a = 5.195 Å, b = 5.767 Å, c = 5.888 Å, α = 61.00 °, β = 88.42 °, γ = 89.98 °
Mg ×1 at 0.8278 0.8045 0.3955; neighbours 4 O at 1.88–2.05 Å
Mn ×1 at 0.4995 0.0114 0.9771; neighbours 6 O at 1.88–2.01 Å
Mn ×1 at 0.0118 0.2757 0.9530; neighbours 6 O at 1.91–2.27 Å
Mn ×1 at 0.0118 0.7708 0.9537; neighbours 6 O at 1.91–2.27 Å
Zn ×1 at 0.5066 0.5505 0.8989; neighbours 6 O at 1.97–2.28 Å
Zn ×1 at 0.4374 0.2873 0.4250; neighbours 5 O at 2.05–2.18 Å
O ×1 at 0.1656 0.4283 0.1446; neighbours 2 Mn at 1.92 Å, 2 Zn at 2.05–2.14 Å
O ×1 at 0.8712 0.6207 0.7571; neighbours 1 Mg at 1.88 Å, 2 Mn at 1.91 Å, 1 Zn at 2.01 Å
O ×1 at 0.1516 0.9221 0.1581; neighbours 3 Mn at 1.95–2.01 Å, 1 Mg at 2.05 Å
O ×1 at 0.8249 0.1028 0.7925; neighbours 3 Mn at 1.91–1.95 Å
O ×1 at 0.3715 0.9136 0.7397; neighbours 2 Mn at 1.88–2.15 Å, 2 Zn at 1.97–2.07 Å
O ×1 at 0.3716 0.3449 0.7399; neighbours 2 Mn at 1.88–2.15 Å, 2 Zn at 1.97–2.06 Å
O ×1 at 0.6399 0.6657 0.1965; neighbours 2 Mn at 1.93–2.27 Å, 1 Mg at 1.98 Å, 2 Zn at 2.18–2.28 Å
O ×1 at 0.6400 0.1402 0.1967; neighbours 2 Mn at 1.93–2.27 Å, 1 Mg at 1.98 Å, 2 Zn at 2.16–2.28 Å
Volume 154.2 Å³ per formula unit, formation energy -640 kcal/mol